# Relaxed crystal structure (computed, machine-learned potential, ±0.05 eV per atom)

MgNd2Si2
Space group P4/mbm (No. 127), 10 atoms in the conventional cell
Cell: a = 7.316 Å, c = 4.317 Å
Nd ×4 at 0.1791 0.6791 0.5000; neighbours 6 Si at 3.03–3.09 Å, 4 Mg at 3.45 Å, 7 Nd at 3.71–4.32 Å
Mg ×2 at 0.5000 0.5000 0.0000; neighbours 4 Si at 2.93 Å, 8 Nd at 3.45 Å
Si ×4 at 0.6160 0.1160 0.0000; neighbours 1 Si at 2.40 Å, 2 Mg at 2.93 Å, 6 Nd at 3.03–3.09 Å
Volume 115.5 Å³ per formula unit, formation energy -3.74 eV per formula unit